Relaxed crystal structure (calculated, ±0.03 eV/atom)

### KNa2TiF6
Space group C2/m (No. 12), 20 atoms in the conventional cell
Cell: a = 10.396 Å, b = 6.035 Å, c = 5.743 Å, β = 123.15 °
K ×2 at 0.5000 0.0000 0.5000; neighbours 6 F at 2.51–2.93 Å
Na ×4 at 0.2465 0.0000 0.8116; neighbours 5 F at 2.25–2.32 Å
Ti ×2 at 0.0000 0.0000 0.0000; neighbours 6 F at 1.94–1.98 Å
F ×8 at 0.5943 0.2720 0.8912; neighbours 1 Ti at 1.98 Å, 2 Na at 2.29–2.32 Å, 1 K at 2.51 Å
F ×4 at 0.8149 0.0000 0.6294; neighbours 1 Ti at 1.94 Å, 1 Na at 2.25 Å, 1 K at 2.93 Å
Volume 150.8 Å³ per formula unit, formation energy -3.263 eV/atom